Relaxed crystal structure (calculated, ±5 kJ/mol per atom)

### Ti6Ni7Ga16
Space group Fm-3m (No. 225), 116 atoms in the conventional cell
Cell: a = 11.760 Å
Ti ×24; neighbours 8 Ga at 2.62–2.98 Å, 4 Ni at 3.02 Å, 4 Ti at 3.19 Å
Ga ×32; neighbours 4 Ni at 2.46–2.58 Å, 6 Ga at 2.69–2.84 Å, 3 Ti at 2.98 Å
Ga ×32; neighbours 3 Ni at 2.41 Å, 3 Ti at 2.62 Å, 3 Ga at 2.69 Å
Ni ×4; neighbours 8 Ga at 2.46 Å
Ni ×24; neighbours 8 Ga at 2.41–2.58 Å, 4 Ti at 3.02 Å
Volume 406.6 Å³ per formula unit, formation energy -1361 kJ/mol